Crystal structures (computed, ±0.05 eV per atom)

AgZn2
Space group P6_3/mmc (No. 194), 12 atoms in the conventional cell
Cell: a = 5.059 Å, c = 8.204 Å
Zn ×2 at 0.0000 0.0000 0.0000
Zn ×6 at 0.1707 0.3414 0.7500
Ag ×4 at 0.3333 0.6667 0.0608
Volume 45.5 Å³ per formula unit, formation energy -0.09 eV per formula unit

---

AgZn
Space group P-6m2 (No. 187), 2 atoms in the conventional cell
Cell: a = 2.860 Å, c = 4.417 Å
Zn ×1 at 0.3333 0.6667 0.0000
Ag ×1 at 0.6667 0.3333 0.5000
Volume 31.3 Å³ per formula unit, formation energy -0.12 eV per formula unit

---

Ag5Zn8
Space group I-43m (No. 217), 52 atoms in the conventional cell
Cell: a = 9.290 Å
Zn ×24 at 0.6849 0.0296 0.6849
Zn ×8 at 0.6104 0.6104 0.6104
Ag ×12 at 0.0000 0.0000 0.6465
Ag ×8 at 0.6781 0.3219 0.6781
Volume 200.4 Å³ per formula unit, formation energy -0.83 eV per formula unit

---

Ag3Zn
Space group Pm-3m (No. 221), 4 atoms in the conventional cell
Cell: a = 4.012 Å
Zn ×1 at 0.5000 0.5000 0.5000
Ag ×3 at 0.5000 0.0000 0.0000
Volume 64.6 Å³ per formula unit, formation energy -0.17 eV per formula unit

---

AgZn
Space group Pm-3m (No. 221), 2 atoms in the conventional cell
Cell: a = 3.134 Å
Zn ×1 at 0.0000 0.0000 0.0000
Ag ×1 at 0.5000 0.5000 0.5000
Volume 30.8 Å³ per formula unit, formation energy -0.16 eV per formula unit

---

AgZn3
Space group P6_3/mmc (No. 194), 8 atoms in the conventional cell
Cell: a = 5.591 Å, c = 4.417 Å
Zn ×6 at 0.3304 0.1652 0.7500
Ag ×2 at 0.6667 0.3333 0.2500
Volume 59.8 Å³ per formula unit, formation energy -0.23 eV per formula unit

---

Zr4AgZn
Space group F-43m (No. 216), 96 atoms in the conventional cell
Cell: a = 12.548 Å
Zr ×16 at 0.8794 0.3794 0.1206
Zr ×24 at 0.2500 0.4348 0.2500
Zr ×24 at 0.5000 0.8135 0.5000
Zn ×16 at 0.5931 0.5931 0.4069
Ag ×16 at 0.1656 0.6656 0.3344
Volume 123.5 Å³ per formula unit, formation energy -0.21 eV per formula unit

---

ZrAg2
Space group I4/mmm (No. 139), 6 atoms in the conventional cell
Cell: a = 3.506 Å, c = 8.976 Å
Zr ×2 at 0.5000 0.5000 0.5000
Ag ×4 at 0.5000 0.5000 0.1731
Volume 55.2 Å³ per formula unit, formation energy -0.09 eV per formula unit